Relaxed crystal structures (computed, from a machine-learned potential, ±5 kJ/mol per atom)

Gd3SbO3
Space group C2/m (No. 12), 28 atoms in the conventional cell
Cell: a = 13.234 Å, b = 3.858 Å, c = 11.817 Å, β = 118.51 °
Gd ×4 at 0.1188 0.0000 0.9428
Gd ×4 at 0.3433 0.0000 0.2931
Gd ×4 at 0.8715 0.0000 0.6018
Sb ×4 at 0.8808 0.5000 0.8210
O ×4 at 0.8104 0.5000 0.0907
O ×4 at 0.3367 0.0000 0.4861
O ×4 at 0.9370 0.0000 0.3030
Volume 132.6 Å³ per formula unit, formation energy -2089 kJ/mol

Li9Co5Mn2O16
Space group Cm (No. 8), 64 atoms in the conventional cell
Cell: a = 37.658 Å, b = 2.829 Å, c = 4.922 Å, β = 92.94 °
Li ×2 at 0.5708 0.5000 0.7169
Li ×2 at 0.6845 0.0000 0.5537
Li ×2 at 0.8081 0.5000 0.4303
Li ×2 at 0.9347 0.0000 0.3086
Li ×2 at 0.5678 0.0000 0.2018
Li ×2 at 0.6830 0.5000 0.0434
Li ×2 at 0.8068 0.0000 0.9368
Li ×2 at 0.9342 0.5000 0.8154
Li ×2 at 0.6247 0.0000 0.8832
Mn ×2 at 0.4995 0.5000 0.0025
Mn ×2 at 0.8726 0.0000 0.6222
Co ×2 at 0.7474 0.5000 0.7439
Co ×2 at 0.4991 0.0000 0.5023
Co ×2 at 0.6249 0.5000 0.3796
Co ×2 at 0.7476 0.0000 0.2443
Co ×2 at 0.8723 0.5000 0.1225
O ×2 at 0.5264 0.0000 0.8445
O ×2 at 0.6532 0.5000 0.6852
O ×2 at 0.7745 0.0000 0.5892
O ×2 at 0.9021 0.5000 0.4891
O ×2 at 0.5252 0.5000 0.3440
O ×2 at 0.6521 0.0000 0.2337
O ×2 at 0.7749 0.5000 0.0863
O ×2 at 0.9029 0.0000 0.9479
O ×2 at 0.5968 0.0000 0.5258
O ×2 at 0.7215 0.5000 0.3994
O ×2 at 0.8432 0.0000 0.3015
O ×2 at 0.9711 0.5000 0.1598
O ×2 at 0.5954 0.5000 0.0695
O ×2 at 0.7210 0.0000 0.9022
O ×2 at 0.8441 0.5000 0.7543
O ×2 at 0.9721 0.0000 0.6601
Volume 261.8 Å³ per formula unit, formation energy -5624 kJ/mol

Li3NiCPO7
Space group P1 (No. 1), 52 atoms in the conventional cell
Cell: a = 6.313 Å, b = 8.286 Å, c = 9.745 Å, α = 95.23 °, β = 91.16 °, γ = 91.26 °
Li ×1 at 0.7590 0.8932 0.4004
Li ×1 at 0.7054 0.9012 0.8819
Li ×1 at 0.4971 0.7297 0.1810
Li ×1 at 0.9905 0.7145 0.6244
Li ×1 at 0.4485 0.7751 0.5956
Li ×1 at 0.2407 0.6390 0.3944
Li ×1 at 0.4628 0.2876 0.3813
Li ×1 at 0.0135 0.2717 0.3705
Li ×1 at 0.4719 0.2814 0.8672
Li ×1 at 0.0141 0.2711 0.8626
Li ×1 at 0.2664 0.0997 0.1095
Li ×1 at 0.2480 0.1125 0.6057
Ni ×1 at 0.9988 0.7260 0.1388
Ni ×1 at 0.2533 0.6664 0.8955
Ni ×1 at 0.7574 0.3290 0.1012
Ni ×1 at 0.7612 0.3353 0.6041
P ×1 at 0.7537 0.5875 0.3621
P ×1 at 0.7537 0.5845 0.8634
P ×1 at 0.2489 0.4071 0.1378
P ×1 at 0.2572 0.4192 0.6387
C ×1 at 0.2555 0.9593 0.3510
C ×1 at 0.2410 0.9583 0.8432
C ×1 at 0.7667 0.0377 0.1556
C ×1 at 0.7425 0.0436 0.6519
O ×1 at 0.2751 0.9309 0.4759
O ×1 at 0.7708 0.8916 0.1950
O ×1 at 0.2598 0.9261 0.9693
O ×1 at 0.2346 0.8397 0.2549
O ×1 at 0.7094 0.8979 0.6810
O ×1 at 0.2179 0.8364 0.7516
O ×1 at 0.9361 0.6936 0.4263
O ×1 at 0.5548 0.6886 0.3802
O ×1 at 0.9414 0.6865 0.9358
O ×1 at 0.5646 0.6924 0.8963
O ×1 at 0.2592 0.5803 0.0895
O ×1 at 0.7917 0.5586 0.2022
O ×1 at 0.2667 0.5822 0.5826
O ×1 at 0.7965 0.5597 0.7090
O ×1 at 0.2307 0.4231 0.2939
O ×1 at 0.7342 0.4208 0.4151
O ×1 at 0.2428 0.4382 0.7980
O ×1 at 0.7311 0.4186 0.9175
O ×1 at 0.0652 0.3045 0.0674
O ×1 at 0.4422 0.3081 0.0922
O ×1 at 0.4460 0.3110 0.5983
O ×1 at 0.0706 0.3100 0.5775
O ×1 at 0.7806 0.1597 0.2458
O ×1 at 0.2596 0.1041 0.3140
O ×1 at 0.7659 0.1607 0.7483
O ×1 at 0.7445 0.0635 0.0296
O ×1 at 0.2504 0.1031 0.8082
O ×1 at 0.7499 0.0799 0.5270
Volume 126.8 Å³ per formula unit, formation energy -2737 kJ/mol

AgYSe2
Space group P2_12_12_1 (No. 19), 16 atoms in the conventional cell
Cell: a = 4.194 Å, b = 6.761 Å, c = 13.670 Å
Y ×4 at 0.2755 0.2056 0.6273
Ag ×4 at 0.5011 0.2057 0.8736
Se ×4 at 0.7760 0.4100 0.7266
Se ×4 at 0.7696 0.0074 0.5256
Volume 96.9 Å³ per formula unit, formation energy -556 kJ/mol

LiMnO2
Space group P1 (No. 1), 32 atoms in the conventional cell
Cell: a = 5.827 Å, b = 5.831 Å, c = 8.278 Å, α = 89.92 °, β = 89.64 °, γ = 89.30 °
Li ×1 at 0.5017 0.0034 0.9992
Li ×1 at 0.9994 0.4981 0.5001
Li ×1 at 0.5009 0.0015 0.5002
Li ×1 at 0.9969 0.4978 0.9990
Li ×1 at 0.2503 0.7505 0.7558
Li ×1 at 0.7426 0.2504 0.2475
Li ×1 at 0.7493 0.7514 0.7555
Li ×1 at 0.2489 0.2488 0.2466
Mn ×1 at 0.4984 0.5014 0.9979
Mn ×1 at 0.0003 0.9991 0.5037
Mn ×1 at 0.2551 0.7454 0.2467
Mn ×1 at 0.7470 0.2528 0.7508
Mn ×1 at 0.7534 0.7496 0.2495
Mn ×1 at 0.2484 0.2506 0.7504
Mn ×1 at 0.5006 0.4997 0.5025
Mn ×1 at 0.0008 0.0002 0.9978
O ×1 at 0.4988 0.9629 0.2484
O ×1 at 0.9947 0.4635 0.7498
O ×1 at 0.5027 0.0380 0.7508
O ×1 at 0.0071 0.5340 0.2488
O ×1 at 0.4979 0.5227 0.7661
O ×1 at 0.0313 0.9940 0.2407
O ×1 at 0.4781 0.4985 0.2347
O ×1 at 0.9970 0.9807 0.7611
O ×1 at 0.7370 0.7356 0.4837
O ×1 at 0.2299 0.2318 0.9864
O ×1 at 0.2619 0.7379 0.4786
O ×1 at 0.7324 0.2675 0.9943
O ×1 at 0.2641 0.2645 0.5145
O ×1 at 0.7696 0.7697 0.0155
O ×1 at 0.7384 0.2620 0.5077
O ×1 at 0.2651 0.7361 0.0160
Volume 35.2 Å³ per formula unit, formation energy -831 kJ/mol

TbPd3B
Space group Pm-3m (No. 221), 5 atoms in the conventional cell
Cell: a = 4.270 Å
Tb ×1 at 0.0000 0.0000 0.0000
B ×1 at 0.5000 0.5000 0.5000
Pd ×3 at 0.0000 0.5000 0.5000
Volume 77.9 Å³ per formula unit, formation energy -300 kJ/mol
Same arrangement of atoms: YPt3B, YbRu3C, DyRu3C, ThRh3B

Li4Sr3Nb6O20
Space group P1 (No. 1), 33 atoms in the conventional cell
Cell: a = 5.572 Å, b = 5.573 Å, c = 13.226 Å, α = 102.09 °, β = 90.12 °, γ = 90.16 °
Sr ×1 at 0.0058 0.5671 0.1563
Sr ×1 at 0.9966 0.4109 0.8331
Sr ×1 at 0.4994 0.0635 0.1553
Li ×1 at 0.2494 0.4971 0.4881
Li ×1 at 0.2561 0.9973 0.4885
Li ×1 at 0.7513 0.5111 0.5172
Li ×1 at 0.7584 0.0132 0.5180
Nb ×1 at 0.0106 0.8246 0.6836
Nb ×1 at 0.5018 0.4865 0.9939
Nb ×1 at 0.5076 0.6445 0.3154
Nb ×1 at 0.0039 0.9888 0.9933
Nb ×1 at 0.0003 0.1448 0.3151
Nb ×1 at 0.4986 0.3247 0.6832
O ×1 at 0.9684 0.9357 0.8512
O ×1 at 0.2679 0.7772 0.9962
O ×1 at 0.2579 0.9166 0.3122
O ×1 at 0.0294 0.7750 0.5411
O ×1 at 0.2098 0.2935 0.9934
O ×1 at 0.7559 0.8923 0.2861
O ×1 at 0.4620 0.5859 0.1529
O ×1 at 0.5315 0.7352 0.4570
O ×1 at 0.2487 0.6046 0.7096
O ×1 at 0.2458 0.4180 0.3134
O ×1 at 0.0406 0.0909 0.1527
O ×1 at 0.9755 0.2328 0.4567
O ×1 at 0.7725 0.7418 0.0169
O ×1 at 0.7279 0.2487 0.0195
O ×1 at 0.7473 0.3921 0.2875
O ×1 at 0.2461 0.1159 0.7073
O ×1 at 0.5365 0.4291 0.8517
O ×1 at 0.7585 0.5954 0.6861
O ×1 at 0.4775 0.2769 0.5409
O ×1 at 0.7604 0.1074 0.6846
Volume 401.6 Å³ per formula unit, formation energy -9423 kJ/mol

Na2Si2S5
Space group Cmcm (No. 63), 72 atoms in the conventional cell
Cell: a = 12.665 Å, b = 12.584 Å, c = 10.300 Å
Na ×8 at 0.6637 0.7536 0.7500
Na ×8 at 0.8499 0.0000 0.5000
Si ×8 at 0.6353 0.9498 0.2500
Si ×8 at 0.5000 0.2459 0.5832
S ×16 at 0.6400 0.1495 0.5804
S ×4 at 0.5000 0.6546 0.2500
S ×8 at 0.5000 0.3408 0.0792
S ×8 at 0.7679 0.9580 0.7500
S ×4 at 0.5000 0.0499 0.2500
Volume 205.2 Å³ per formula unit, formation energy -947 kJ/mol